## UPt2Ge2 polymorphs (calculated, ±3 kJ/mol)

a) I4/mmm, 90.1 Å³ per formula unit, energy above the lowest 39.5 kJ/mol
   U: 10 Ge at 3.21–3.89 Å, 8 Pt at 3.30 Å, 4 U at 4.20 Å
   Ge: 1 Ge at 2.40 Å, 4 Pt at 2.50 Å, 5 U at 3.21–3.89 Å
   Pt: 4 Ge at 2.50 Å, 4 Pt at 2.97 Å, 4 U at 3.30 Å

b) P4/nmm, 90.6 Å³ per formula unit, energy above the lowest 0.0 kJ/mol
   U: 9 Ge at 3.23–3.81 Å, 9 Pt at 3.27–3.72 Å, 4 U at 4.27 Å
   Ge: 4 Pt at 2.46 Å, 4 U at 3.28 Å
   Ge: 5 Pt at 2.41–2.52 Å, 5 U at 3.23–3.81 Å
   Pt: 4 Ge at 2.52 Å, 4 Pt at 3.02 Å, 4 U at 3.27 Å
   Pt: 5 Ge at 2.41–2.46 Å, 5 U at 3.27–3.72 Å

---

## UPt2Si2 polymorphs (±0.8 kcal/mol)

A) I4/mmm, 83.8 Å³ per formula unit, relative energy 7.7 kcal/mol; a = 4.069 Å, c = 10.125 Å
   U (0.000, 0.000, 0.000): 8 Si at 3.10 Å, 8 Pt at 3.25 Å, 4 U at 4.07 Å
   Si (0.500, 0.500, 0.114): 1 Si at 2.31 Å, 4 Pt at 2.46 Å, 4 U at 3.10 Å
   Pt (0.500, 0.000, 0.250): 4 Si at 2.46 Å, 4 Pt at 2.88 Å, 4 U at 3.25 Å
B) P4/nmm, 85.0 Å³ per formula unit, relative energy 0.0 kcal/mol; a = 4.175 Å, c = 9.755 Å; origin choice 2
   U (0.250, 0.250, 0.253): 9 Si at 3.17–3.78 Å, 9 Pt at 3.20–3.60 Å, 4 U at 4.17 Å
   Si (0.250, 0.250, 0.865): 5 Pt at 2.38–2.47 Å, 5 U at 3.17–3.78 Å
   Si (0.250, 0.750, 0.500): 4 Pt at 2.40 Å, 4 U at 3.19 Å
   Pt (0.250, 0.250, 0.621): 5 Si at 2.38–2.40 Å, 5 U at 3.20–3.60 Å
   Pt (0.250, 0.750, 0.000): 4 Si at 2.47 Å, 4 Pt at 2.95 Å, 4 U at 3.23 Å

---

## UPtGe polymorphs (±0.5 kcal/mol)

A) Imm2, 57.9 Å³ per formula unit, relative energy 0.0 kcal/mol; a = 4.339 Å, b = 7.101 Å, c = 7.511 Å
   U (0.000, 0.000, 0.539): 6 Pt at 3.04 Å, 6 Ge at 3.10–3.22 Å, 8 U at 3.59–4.79 Å
   U (0.500, 0.000, 0.970): 6 Ge at 3.04 Å, 6 Pt at 3.10–3.17 Å, 8 U at 3.59–4.79 Å
   Ge (0.000, 0.782, 0.164): 3 Pt at 2.52 Å, 6 U at 3.04–3.22 Å
   Pt (0.000, 0.293, 0.834): 3 Ge at 2.52 Å, 1 Pt at 2.94 Å, 6 U at 3.04–3.17 Å
B) Pnma, 57.7 Å³ per formula unit, relative energy 0.5 kcal/mol; a = 7.001 Å, b = 4.368 Å, c = 7.547 Å
   U (0.994, 0.250, 0.799): 6 Pt at 2.96–3.24 Å, 6 Ge at 3.03–3.21 Å, 6 U at 3.58–4.37 Å
   Ge (0.692, 0.750, 0.910): 4 Pt at 2.55–2.77 Å, 6 U at 3.03–3.21 Å
   Pt (0.296, 0.750, 0.916): 4 Ge at 2.55–2.77 Å, 6 U at 2.96–3.24 Å